# Mixtures of solids and their lowest-energy products at 0 K (computed, from a machine-learned potential)

HfS2 + Co2S3: no products of lower energy found
Hg2Cl2 + PrCl3: no products of lower energy found
PbBr2 + Co: no products of lower energy found
LaF3 + InF3: no products of lower energy found